# Polymorphs of Tl4SnSe3 (computed, from a machine-learned potential, ±7 meV/atom)

a) P2_1, 225.6 Å³ per formula unit, energy above the lowest 0 meV/atom; a = 8.420 Å, b = 8.368 Å, c = 25.621 Å, β = 90.1 °
   Tl: 4 to 6 Se at 2.97–3.79 Å
   Sn: 4 to 6 Se at 2.68–3.58 Å
   Se: 1 to 2 Sn at 2.68–3.58 Å, 5 to 7 Tl at 2.97–3.79 Å
b) Cc, 224.8 Å³ per formula unit, energy above the lowest 4 meV/atom; a = 14.884 Å, b = 8.651 Å, c = 8.229 Å, β = 121.9 °
   Tl: 4 to 5 Se at 2.98–3.67 Å
   Sn: 4 Se at 2.67–3.48 Å
   Se: 1 to 2 Sn at 2.67–3.48 Å, 6 to 7 Tl at 2.98–3.67 Å